# Crystal structures (computed, from a machine-learned potential, ±1.2 kcal/mol per atom)

### Sr2MgCoFeO6
Space group Immm (No. 71), 22 atoms in the conventional cell
Cell: a = 5.400 Å, b = 5.447 Å, c = 10.021 Å
Sr ×4 at 0.0000 0.5000 0.6799; neighbours 8 O at 2.63–2.99 Å
Mg ×2 at 0.5000 0.0000 0.5000; neighbours 4 O at 1.93 Å
Fe ×2 at 0.5000 0.5000 0.5000; neighbours 6 O at 1.96–2.02 Å
Co ×2 at 0.0000 0.0000 0.5000; neighbours 4 O at 1.82 Å
O ×8 at 0.7354 0.7386 0.0000; neighbours 1 Co at 1.82 Å, 1 Mg at 1.93 Å, 1 Fe at 2.02 Å, 2 Sr at 2.63 Å
O ×4 at 0.0000 0.0000 0.8040; neighbours 1 Fe at 1.96 Å, 4 Sr at 2.71–2.99 Å
Volume 147.4 Å³ per formula unit, formation energy −536 kcal/mol

### Sr3WO6
Space group P2_1/c (No. 14), 20 atoms in the conventional cell
Cell: a = 5.792 Å, b = 6.049 Å, c = 10.117 Å, β = 124.85 °
Sr ×2 at 0.5000 0.5000 0.5000; neighbours 6 O at 2.41–2.47 Å
Sr ×4 at 0.7310 0.9473 0.7452; neighbours 8 O at 2.47–3.06 Å
W ×2 at 0.0000 0.5000 0.0000; neighbours 6 O at 1.92–1.94 Å
O ×4 at 0.1152 0.4529 0.2178; neighbours 1 W at 1.92 Å, 3 Sr at 2.43–2.53 Å
O ×4 at 0.7693 0.2366 0.9353; neighbours 1 W at 1.94 Å, 4 Sr at 2.47–3.06 Å
O ×4 at 0.3150 0.1730 0.5447; neighbours 1 W at 1.92 Å, 4 Sr at 2.41–2.88 Å
Volume 145.5 Å³ per formula unit, formation energy −693 kcal/mol

### Sc3Ni20B6
Space group Fm-3m (No. 225), 116 atoms in the conventional cell
Cell: a = 10.598 Å
Sc ×4 at 0.0000 0.5000 0.5000; neighbours 12 Ni at 2.57 Å, 6 B at 2.84 Å
Sc ×8 at 0.2500 0.2500 0.7500; neighbours 16 Ni at 2.50–2.90 Å
Ni ×32 at 0.8860 0.8860 0.6140; neighbours 3 B at 2.12 Å, 9 Ni at 2.42–2.64 Å, 1 Sc at 2.50 Å
Ni ×48 at 0.6717 0.1717 0.5000; neighbours 2 B at 2.08 Å, 9 Ni at 2.35–2.64 Å, 3 Sc at 2.57–2.90 Å
B ×24 at 0.0000 0.0000 0.7323; neighbours 8 Ni at 2.08–2.12 Å, 1 Sc at 2.84 Å
Volume 297.6 Å³ per formula unit, formation energy −290 kcal/mol

### Fe4O7F
Space group P1 (No. 1), 24 atoms in the conventional cell
Cell: a = 5.394 Å, b = 5.405 Å, c = 9.595 Å, α = 97.43 °, β = 100.54 °, γ = 116.15 °
Fe ×1 at 0.3788 0.3635 0.7420; neighbours 5 O at 1.86–1.90 Å, 1 F at 2.11 Å
Fe ×1 at 0.1281 0.1027 0.2379; neighbours 5 O at 1.87–1.94 Å, 1 F at 2.15 Å
Fe ×1 at 0.7449 0.2524 0.5027; neighbours 5 O at 1.90–1.98 Å, 1 F at 2.01 Å
Fe ×1 at 0.2559 0.7664 0.5051; neighbours 5 O at 1.81–1.99 Å, 1 F at 1.99 Å
Fe ×1 at 0.5032 0.0122 0.0052; neighbours 5 O at 1.92–1.98 Å, 1 F at 2.03 Å
Fe ×1 at 0.6192 0.6326 0.2564; neighbours 6 O at 1.86–2.07 Å
Fe ×1 at 0.8796 0.8813 0.7507; neighbours 6 O at 1.85–2.08 Å
Fe ×1 at 0.9827 0.4915 0.0045; neighbours 5 O at 1.78–2.00 Å, 1 F at 1.99 Å
O ×1 at 0.4473 0.1412 0.5985; neighbours 3 Fe at 1.82–1.90 Å
O ×1 at 0.7682 0.5802 0.8429; neighbours 3 Fe at 1.87–2.00 Å
O ×1 at 0.7302 0.9256 0.1586; neighbours 3 Fe at 1.87–1.98 Å
O ×1 at 0.9858 0.1763 0.6545; neighbours 3 Fe at 1.86–1.98 Å
O ×1 at 0.4862 0.6725 0.6556; neighbours 3 Fe at 1.87–1.99 Å
O ×1 at 0.8037 0.1208 0.9074; neighbours 3 Fe at 1.82–2.07 Å
O ×1 at 0.1885 0.8689 0.0915; neighbours 3 Fe at 1.82–1.94 Å
O ×1 at 0.9675 0.6535 0.5924; neighbours 3 Fe at 1.81–2.08 Å
O ×1 at 0.7116 0.4110 0.0989; neighbours 3 Fe at 1.78–2.07 Å
O ×1 at 0.0146 0.8296 0.3472; neighbours 3 Fe at 1.87–1.98 Å
O ×1 at 0.5181 0.3218 0.3403; neighbours 3 Fe at 1.86–1.98 Å
O ×1 at 0.2678 0.0786 0.8462; neighbours 3 Fe at 1.85–1.98 Å
O ×1 at 0.2331 0.4131 0.1514; neighbours 3 Fe at 1.87–1.99 Å
O ×1 at 0.5347 0.8505 0.4066; neighbours 3 Fe at 1.84–1.99 Å
F ×1 at 0.0603 0.3596 0.4015; neighbours 3 Fe at 1.99–2.15 Å
F ×1 at 0.2901 0.5941 0.9020; neighbours 3 Fe at 1.99–2.11 Å
Volume 119.9 Å³ per formula unit, formation energy −400 kcal/mol

### MgBe4Cu
Space group F-43m (No. 216), 24 atoms in the conventional cell
Cell: a = 6.239 Å
Mg ×4 at 0.2500 0.7500 0.2500; neighbours 12 Be at 2.59 Å, 4 Cu at 2.70 Å
Be ×16 at 0.1264 0.1264 0.3736; neighbours 6 Be at 2.18–2.23 Å, 3 Cu at 2.58 Å, 3 Mg at 2.59 Å
Cu ×4 at 0.0000 0.0000 0.0000; neighbours 12 Be at 2.58 Å, 4 Mg at 2.70 Å
Volume 60.7 Å³ per formula unit, formation energy −3 kcal/mol

### MoPt
Space group P-6m2 (No. 187), 2 atoms in the conventional cell
Cell: a = 2.783 Å, c = 4.480 Å
Mo ×1 at 0.3333 0.6667 0.5000; neighbours 6 Pt at 2.76 Å, 6 Mo at 2.78 Å
Pt ×1 at 0.0000 0.0000 0.0000; neighbours 6 Mo at 2.76 Å, 6 Pt at 2.78 Å
Volume 30.0 Å³ per formula unit, formation energy −7 kcal/mol